Relaxed crystal structure (computed, ±0.03 eV per atom)

### Ba2Ni3O7
Space group Pmm2 (No. 25), 12 atoms in the conventional cell
Cell: a = 3.594 Å, b = 12.522 Å, c = 3.638 Å
Ba ×2 at 0.5000 0.7027 0.4730; neighbours 9 O at 2.66–2.82 Å
Ni ×2 at 0.0000 0.9016 0.9673; neighbours 4 O at 1.84–1.87 Å
Ni ×1 at 0.0000 0.5000 0.0600; neighbours 4 O at 1.78–1.89 Å
O ×1 at 0.5000 0.5000 0.2212; neighbours 2 Ni at 1.89 Å, 2 Ba at 2.70 Å
O ×2 at 0.0000 0.8724 0.4714; neighbours 2 Ni at 1.84–1.87 Å, 2 Ba at 2.78 Å
O ×2 at 0.5000 0.8723 0.9818; neighbours 2 Ni at 1.84 Å, 2 Ba at 2.78–2.82 Å
O ×2 at 0.0000 0.6397 0.9670; neighbours 1 Ni at 1.78 Å, 4 Ba at 2.66–2.69 Å
Volume 163.7 Å³ per formula unit, formation energy -16.51 eV per formula unit